Relaxed crystal structures (computed, ±0.05 eV/atom)

NaPrDyFeO6
Space group F-43m (No. 216), 40 atoms in the conventional cell
Cell: a = 7.918 Å
Na ×4 at 0.7500 0.7500 0.2500; neighbours 12 O at 2.80 Å
Pr ×4 at 0.2500 0.7500 0.2500; neighbours 12 O at 2.80 Å
Dy ×4 at 0.5000 0.0000 0.0000; neighbours 6 O at 2.13 Å
Fe ×4 at 0.0000 0.5000 0.5000; neighbours 6 O at 1.83 Å
O ×24 at 0.7695 0.0000 0.0000; neighbours 1 Fe at 1.83 Å, 1 Dy at 2.13 Å, 2 Pr at 2.80 Å, 2 Na at 2.80 Å
Volume 124.1 Å³ per formula unit, formation energy -2.449 eV/atom
Same arrangement of atoms: BaSrInSbO6, BaCaEuNbO6, SrMnInWO6, BaCaSmBiO6

Dy2Nb2Fe15
Space group P6_3/mmc (No. 194), 38 atoms in the conventional cell
Cell: a = 8.554 Å, c = 8.424 Å
Dy ×2 at 0.0000 0.0000 0.7500; neighbours 18 Fe at 2.96–3.28 Å, 2 Dy at 4.21 Å
Dy ×2 at 0.3333 0.6667 0.2500; neighbours 2 Nb at 2.94 Å, 18 Fe at 3.01–3.25 Å
Nb ×4 at 0.3333 0.6667 0.9007; neighbours 1 Nb at 2.54 Å, 12 Fe at 2.61–2.89 Å, 1 Dy at 2.94 Å
Fe ×6 at 0.5000 0.5000 0.0000; neighbours 8 Fe at 2.50 Å, 2 Nb at 2.61 Å, 2 Dy at 3.25 Å
Fe ×12 at 0.3297 0.3611 0.7500; neighbours 9 Fe at 2.50–3.36 Å, 2 Nb at 2.89 Å, 2 Dy at 2.96–3.01 Å
Fe ×12 at 0.1626 0.8374 0.0134; neighbours 8 Fe at 2.42–2.61 Å, 1 Nb at 2.70 Å, 3 Dy at 3.13–3.28 Å
Volume 266.9 Å³ per formula unit, formation energy -0.006 eV/atom
Same arrangement of atoms: Tm2Fe15Ga2, Tm2Fe15Si2